# Relaxed crystal structures (calculated, from a machine-learned potential, ±0.05 eV per atom)

Zr2ReCu
Space group Fm-3m (No. 225), 16 atoms in the conventional cell
Cell: a = 6.539 Å
Zr ×8 at 0.2500 0.7500 0.7500
Cu ×4 at 0.0000 0.5000 0.0000
Re ×4 at 0.0000 0.0000 0.0000
Volume 69.9 Å³ per formula unit, formation energy −0.77 eV per formula unit
Same arrangement of atoms: RhCuZn2, ScRu2Si, LiYTl2, Rh2CdPb

RhCu3
Space group I4/mmm (No. 139), 8 atoms in the conventional cell
Cell: a = 3.699 Å, c = 7.142 Å
Cu ×4 at 0.0000 0.5000 0.2500
Cu ×2 at 0.5000 0.5000 0.0000
Rh ×2 at 0.0000 0.0000 0.0000
Volume 48.9 Å³ per formula unit, formation energy 0.25 eV per formula unit
Same arrangement of atoms: YbDy3, Tb3Er, Rb3Hf, Zn3Sn

RhCu
Space group R-3m (No. 166), 6 atoms in the conventional cell
Cell: a = 2.637 Å, c = 12.751 Å
Cu ×3 at 0.6667 0.3333 0.3333
Rh ×3 at 0.3333 0.6667 0.1667
Volume 25.6 Å³ per formula unit, formation energy 0.16 eV per formula unit
Same arrangement of atoms: ZrIn, PuZr, PdCu, IrPd